## Crystal structures (calculated, from a machine-learned potential, ±0.05 eV per atom)

H5BrO2
Space group P2_1/c (No. 14), 32 atoms in the conventional cell
Cell: a = 4.094 Å, b = 12.470 Å, c = 7.007 Å, β = 102.01 °
H ×4 at 0.7516 0.6007 0.4005; neighbours 1 O at 0.97 Å
H ×4 at 0.7316 0.4861 0.3062; neighbours 1 O at 0.97 Å
H ×4 at 0.9138 0.6456 0.9220; neighbours 1 O at 1.00 Å
H ×4 at 0.9657 0.9019 0.6505; neighbours 1 O at 1.05 Å
H ×4 at 0.2325 0.8143 0.5816; neighbours 1 O at 0.99 Å
Br ×4 at 0.5447 0.8266 0.1612
O ×4 at 0.8157 0.5585 0.2977; neighbours 2 H at 0.97 Å
O ×4 at 0.0844 0.6234 0.0383; neighbours 3 H at 0.99–1.05 Å
Volume 87.5 Å³ per formula unit, formation energy −7.65 eV per formula unit

H9BrO4
Space group P2_1 (No. 4), 56 atoms in the conventional cell
Cell: a = 6.807 Å, b = 11.622 Å, c = 7.644 Å, β = 113.71 °
H ×2 at 0.1604 0.6833 0.5222; neighbours 1 O at 0.99 Å
H ×2 at 0.3602 0.7517 0.4918; neighbours 1 O at 1.05 Å
H ×2 at 0.4925 0.8258 0.3335; neighbours 1 O at 0.97 Å
H ×2 at 0.6510 0.7475 0.4944; neighbours 1 O at 0.99 Å
H ×2 at 0.9387 0.8347 0.6629; neighbours 1 O at 0.97 Å
H ×2 at 0.8899 0.7505 0.7960; neighbours 1 O at 0.97 Å
H ×2 at 0.8065 0.6840 0.0398; neighbours 1 O at 0.97 Å
H ×2 at 0.9293 0.8002 0.1068; neighbours 1 O at 0.98 Å
H ×2 at 0.4212 0.8479 0.9757; neighbours 1 O at 0.97 Å
H ×2 at 0.3975 0.7155 0.9808; neighbours 1 O at 0.97 Å
H ×2 at 0.3218 0.7636 0.6982; neighbours 1 O at 1.01 Å
H ×2 at 0.3491 0.5538 0.1989; neighbours 1 O at 1.06 Å
H ×2 at 0.1341 0.6439 0.0889; neighbours 1 O at 1.00 Å
H ×2 at 0.0414 0.4665 0.6917; neighbours 1 O at 0.98 Å
H ×2 at 0.8905 0.4650 0.8006; neighbours 1 O at 0.98 Å
H ×2 at 0.1723 0.5363 0.9692; neighbours 1 O at 1.02 Å
H ×2 at 0.4865 0.5015 0.4741; neighbours 1 O at 0.97 Å
H ×2 at 0.6416 0.5043 0.3697; neighbours 1 O at 0.98 Å
Br ×2 at 0.5745 0.5037 0.8163
Br ×2 at 0.9831 0.5250 0.3883
O ×2 at 0.2488 0.7539 0.5544; neighbours 3 H at 0.99–1.05 Å
O ×2 at 0.5023 0.7514 0.3954; neighbours 2 H at 0.97–0.99 Å
O ×2 at 0.8947 0.7560 0.6709; neighbours 2 H at 0.97 Å
O ×2 at 0.9309 0.7267 0.0455; neighbours 2 H at 0.97 Å
O ×2 at 0.4408 0.7766 0.9179; neighbours 2 H at 0.97 Å
O ×2 at 0.2475 0.5956 0.0722; neighbours 3 H at 1.00–1.06 Å
O ×2 at 0.0379 0.4486 0.8158; neighbours 2 H at 0.98 Å
O ×2 at 0.4939 0.4870 0.3516; neighbours 2 H at 0.97 Å
Volume 138.4 Å³ per formula unit, formation energy −14.33 eV per formula unit